## Relaxed crystal structures (computed, machine-learned potential, ±1.5 kcal/mol per atom)

### La5AlSi2O13
Space group Pm (No. 6), 42 atoms in the conventional cell
Cell: a = 9.680 Å, b = 7.227 Å, c = 9.681 Å, β = 119.77 °
La ×1 at 0.9844 0.0000 0.2318; neighbours 7 O at 2.34–2.72 Å
La ×1 at 0.7633 0.0000 0.7600; neighbours 7 O at 2.31–2.80 Å
La ×1 at 0.2455 0.0000 0.0112; neighbours 7 O at 2.32–2.78 Å
La ×1 at 0.0088 0.5000 0.7639; neighbours 7 O at 2.31–2.78 Å
La ×1 at 0.2321 0.5000 0.2468; neighbours 7 O at 2.31–2.69 Å
La ×1 at 0.7582 0.5000 0.9926; neighbours 7 O at 2.34–2.81 Å
La ×2 at 0.6753 0.7493 0.3348; neighbours 9 O at 2.40–2.91 Å
La ×2 at 0.3396 0.2494 0.6709; neighbours 9 O at 2.44–2.89 Å
Al ×1 at 0.5950 0.0000 0.9694; neighbours 4 O at 1.73–1.75 Å
Al ×1 at 0.9738 0.5000 0.3747; neighbours 4 O at 1.74 Å
Si ×1 at 0.0337 0.0000 0.6316; neighbours 4 O at 1.62 Å
Si ×1 at 0.3705 0.0000 0.3995; neighbours 4 O at 1.62 Å
Si ×1 at 0.4017 0.5000 0.0338; neighbours 4 O at 1.62 Å
Si ×1 at 0.6296 0.5000 0.5960; neighbours 4 O at 1.62–1.63 Å
O ×1 at 0.6792 0.0000 0.1745; neighbours 1 Al at 1.73 Å, 3 La at 2.40–2.72 Å
O ×1 at 0.8418 0.0000 0.5182; neighbours 1 Si at 1.62 Å, 3 La at 2.49–2.80 Å
O ×1 at 0.4887 0.0000 0.3261; neighbours 1 Si at 1.62 Å, 3 La at 2.53–2.78 Å
O ×1 at 0.3266 0.5000 0.8421; neighbours 1 Si at 1.62 Å, 3 La at 2.50–2.78 Å
O ×1 at 0.1794 0.5000 0.4950; neighbours 1 Al at 1.74 Å, 3 La at 2.44–2.69 Å
O ×1 at 0.5149 0.5000 0.6730; neighbours 1 Si at 1.62 Å, 3 La at 2.47–2.81 Å
O ×2 at 0.6477 0.8075 0.8951; neighbours 1 Al at 1.75 Å, 3 La at 2.44–2.71 Å
O ×2 at 0.0907 0.8174 0.7458; neighbours 1 Si at 1.63 Å, 3 La at 2.46–2.88 Å
O ×2 at 0.2553 0.8190 0.3438; neighbours 1 Si at 1.63 Å, 3 La at 2.46–2.89 Å
O ×2 at 0.3458 0.3184 0.0931; neighbours 1 Si at 1.63 Å, 3 La at 2.47–2.91 Å
O ×2 at 0.9011 0.3079 0.2483; neighbours 1 Al at 1.75 Å, 3 La at 2.40–2.73 Å
O ×2 at 0.7444 0.3178 0.6513; neighbours 1 Si at 1.63 Å, 3 La at 2.49–2.83 Å
O ×1 at 0.3874 0.0000 0.8643; neighbours 1 Al at 1.74 Å, 3 La at 2.42–2.47 Å
O ×1 at 0.1280 0.0000 0.5314; neighbours 1 Si at 1.63 Å, 3 La at 2.52–2.55 Å
O ×1 at 0.4673 0.0000 0.5931; neighbours 1 Si at 1.63 Å, 3 La at 2.49 Å
O ×1 at 0.5952 0.5000 0.1282; neighbours 1 Si at 1.63 Å, 3 La at 2.50 Å
O ×1 at 0.8666 0.5000 0.4755; neighbours 1 Al at 1.74 Å, 3 La at 2.42–2.45 Å
O ×1 at 0.5293 0.5000 0.4019; neighbours 1 Si at 1.63 Å, 3 La at 2.50–2.56 Å
O ×1 at 0.0003 0.0000 0.9987; neighbours 3 La at 2.31–2.34 Å
O ×1 at 0.0036 0.5000 0.0002; neighbours 3 La at 2.31–2.34 Å
Volume 293.9 Å³ per formula unit, formation energy -1790 kcal/mol

---

### NaScB4H16
Space group Cmcm (No. 63), 88 atoms in the conventional cell
Cell: a = 8.003 Å, b = 11.699 Å, c = 8.737 Å
Na ×4 at 0.5000 0.5000 0.0000; neighbours 10 H at 2.27–2.99 Å, 6 B at 2.84–3.07 Å
Sc ×4 at 0.5000 0.1467 0.2500; neighbours 12 H at 2.13–2.19 Å, 4 B at 2.29–2.31 Å
B ×8 at 0.5000 0.2586 0.4650; neighbours 4 H at 1.19–1.23 Å, 1 Sc at 2.29 Å, 1 Na at 2.84 Å
B ×8 at 0.7348 0.0320 0.2500; neighbours 4 H at 1.20–1.23 Å, 1 Sc at 2.31 Å, 2 Na at 3.07 Å
H ×8 at 0.5000 0.1563 0.4957; neighbours 1 B at 1.23 Å, 1 Sc at 2.15 Å
H ×16 at 0.6233 0.2754 0.3833; neighbours 1 B at 1.23 Å, 1 Sc at 2.14 Å, 1 Na at 2.99 Å
H ×8 at 0.5000 0.3151 0.5789; neighbours 1 B at 1.19 Å, 1 Na at 2.27 Å
H ×16 at 0.6475 0.0130 0.3627; neighbours 1 B at 1.23 Å, 1 Sc at 2.19 Å
H ×8 at 0.8592 0.9749 0.2500; neighbours 1 B at 1.20 Å, 2 Na at 2.48 Å
H ×8 at 0.7661 0.1347 0.2500; neighbours 1 B at 1.23 Å, 1 Sc at 2.13 Å
Volume 204.5 Å³ per formula unit, formation energy -143 kcal/mol

---

### CeTh3
Space group Pm-3m (No. 221), 4 atoms in the conventional cell
Cell: a = 5.032 Å
Ce ×1 at 0.5000 0.5000 0.5000; neighbours 12 Th at 3.56 Å, 6 Ce at 5.03 Å
Th ×3 at 0.5000 0.0000 0.0000; neighbours 14 Th at 3.56–5.03 Å, 4 Ce at 3.56 Å
Volume 127.4 Å³ per formula unit, formation energy -1 kcal/mol

---

### PrCuAl
Space group P-62m (No. 189), 9 atoms in the conventional cell
Cell: a = 7.136 Å, c = 4.138 Å
Pr ×3 at 0.4198 0.4198 0.0000; neighbours 6 Cu at 2.98–4.14 Å, 6 Al at 3.25–3.32 Å, 6 Pr at 3.70–4.14 Å
Al ×3 at 0.7709 0.7709 0.5000; neighbours 4 Cu at 2.64–2.82 Å, 2 Al at 2.83 Å, 6 Pr at 3.25–3.32 Å
Cu ×2 at 0.6667 0.3333 0.5000; neighbours 3 Al at 2.82 Å, 6 Pr at 2.98 Å
Cu ×1 at 0.0000 0.0000 0.0000; neighbours 6 Al at 2.64 Å, 6 Pr at 3.00–4.14 Å
Volume 60.8 Å³ per formula unit, formation energy -29 kcal/mol
Same arrangement of atoms: CeCuAl, UPtAl, ThIrAl

---

### K3In2As3
Space group Cmce (No. 64), 64 atoms in the conventional cell
Cell: a = 19.681 Å, b = 6.740 Å, c = 14.728 Å
K ×16 at 0.6576 0.7710 0.3242; neighbours 5 As at 3.29–3.59 Å, 3 In at 3.41–3.77 Å, 7 K at 4.02–4.96 Å
K ×8 at 0.5000 0.6525 0.1389; neighbours 6 As at 3.31–4.00 Å, 2 In at 3.52 Å, 7 K at 4.07–4.70 Å
In ×8 at 0.7610 0.5000 0.5000; neighbours 4 As at 2.67–2.71 Å, 3 In at 3.40–3.50 Å, 4 K at 3.41–3.77 Å
In ×8 at 0.5833 0.0000 0.0000; neighbours 4 As at 2.64–2.76 Å, 2 In at 3.28–3.50 Å, 4 K at 3.49–3.52 Å
As ×16 at 0.6742 0.2257 0.9015; neighbours 3 In at 2.67–2.76 Å, 5 K at 3.34–3.59 Å
As ×8 at 0.5000 0.6633 0.3806; neighbours 2 In at 2.64 Å, 6 K at 3.29–4.00 Å
Volume 244.2 Å³ per formula unit, formation energy -97 kcal/mol

---

### EuIrIn4
Space group Cmcm (No. 63), 24 atoms in the conventional cell
Cell: a = 4.455 Å, b = 16.924 Å, c = 7.346 Å
Eu ×4 at 0.5000 0.8742 0.2500; neighbours 13 In at 3.28–3.80 Å, 4 Ir at 3.37–4.04 Å, 2 Eu at 4.45 Å
In ×8 at 0.5000 0.6852 0.4513; neighbours 3 Ir at 2.67–2.76 Å, 6 In at 2.96–3.32 Å, 3 Eu at 3.28–3.52 Å
In ×4 at 0.0000 0.5691 0.2500; neighbours 1 Ir at 2.64 Å, 8 In at 3.11–3.32 Å, 3 Eu at 3.30–3.80 Å
In ×4 at 0.0000 0.0000 0.5000; neighbours 6 In at 3.11–3.16 Å, 4 Eu at 3.59 Å
Ir ×4 at 0.0000 0.7249 0.2500; neighbours 7 In at 2.64–2.76 Å, 4 Eu at 3.37–4.04 Å
Volume 138.5 Å³ per formula unit, formation energy -64 kcal/mol